# Crystal structure (calculated, ±5 kJ/mol per atom)

### Tb3Rh3Ga8
Space group Immm (No. 71), 28 atoms in the conventional cell
Cell: a = 4.154 Å, b = 9.725 Å, c = 12.221 Å
Tb ×2 at 0.0000 0.0000 0.5000
Tb ×4 at 0.0000 0.0000 0.1723
Ga ×8 at 0.0000 0.7166 0.3779
Ga ×8 at 0.5000 0.1308 0.6693
Rh ×2 at 0.0000 0.5000 0.5000
Rh ×4 at 0.5000 0.2794 0.5000
Volume 246.9 Å³ per formula unit, formation energy -1089 kJ/mol